Crystal structures of Rb3Mg (calculated, ±3 kJ/mol)

a) I4/mmm, 246.9 Å³ per formula unit, energy above the lowest 2.0 kJ/mol
   Rb: 8 Rb at 4.38 Å
   Rb: 4 Mg at 4.38 Å, 8 Rb at 4.38–4.56 Å
   Mg: 8 Rb at 4.38 Å

b) Fm-3m, 246.4 Å³ per formula unit, energy above the lowest 2.1 kJ/mol
   Rb: 10 Rb at 4.31–4.98 Å, 4 Mg at 4.31 Å
   Rb: 8 Rb at 4.31 Å
   Mg: 8 Rb at 4.31 Å

c) Immm, 262.4 Å³ per formula unit, energy above the lowest 3.6 kJ/mol
   Rb: 2 Mg at 4.00 Å, 10 Rb at 4.49–5.06 Å
   Rb: 4 Mg at 4.36 Å, 10 Rb at 4.71–5.06 Å
   Mg: 8 Rb at 4.00–4.36 Å

d) P6_3/mmc, 249.1 Å³ per formula unit, energy above the lowest 0.0 kJ/mol
   Rb: 8 Rb at 4.26–4.76 Å, 4 Mg at 4.31–4.51 Å
   Mg: 12 Rb at 4.31–4.51 Å